# Relaxed crystal structures (calculated, ±0.05 eV per atom)

### Ba2CaSeO6
Space group Fm-3m (No. 225), 40 atoms in the conventional cell
Cell: a = 8.148 Å
Ba ×8 at 0.7500 0.7500 0.2500
Ca ×4 at 0.0000 0.5000 0.5000
Se ×4 at 0.5000 0.5000 0.5000
O ×24 at 0.7788 0.0000 0.5000
Volume 135.3 Å³ per formula unit, formation energy −24.98 eV per formula unit
Same arrangement of atoms: Sr2NdMnO6, Rb2AlInH6, Rb2TlScCl6, RbK2BiF6

---

### Er14Pd3In3
Space group P4_2/nmc (No. 137), 80 atoms in the conventional cell, origin choice 2
Cell: a = 9.518 Å, c = 23.058 Å
Er ×8 at 0.2500 0.4433 0.4663
Er ×8 at 0.2500 0.5623 0.9832
Er ×16 at 0.4384 0.4454 0.6040
Er ×8 at 0.9342 0.4342 0.2500
Er ×4 at 0.7500 0.2500 0.1453
Er ×8 at 0.0341 0.7500 0.1923
Er ×4 at 0.7500 0.7500 0.7887
In ×8 at 0.2500 0.0882 0.8550
In ×4 at 0.7500 0.2500 0.5924
Pd ×4 at 0.2500 0.2500 0.5560
Pd ×8 at 0.2500 0.5396 0.1885
Volume 522.3 Å³ per formula unit, formation energy −10.46 eV per formula unit
Same arrangement of atoms: Lu14Co3In3, Y14Rh3In3

---

### AlSeO10
Space group P-1 (No. 2), 48 atoms in the conventional cell
Cell: a = 8.411 Å, b = 9.308 Å, c = 10.460 Å, α = 89.41 °, β = 89.11 °, γ = 68.69 °
Al ×2 at 0.9772 0.5332 0.1535
Al ×2 at 0.4767 0.0335 0.3462
Se ×2 at 0.7136 0.7787 0.8175
Se ×2 at 0.2099 0.2757 0.6819
O ×2 at 0.5680 0.5070 0.0049
O ×2 at 0.9850 0.9849 0.4469
O ×2 at 0.8681 0.0759 0.1894
O ×2 at 0.3824 0.5716 0.2889
O ×2 at 0.7033 0.3258 0.4116
O ×2 at 0.2073 0.8354 0.0909
O ×2 at 0.9393 0.4509 0.0043
O ×2 at 0.4427 0.9477 0.4978
O ×2 at 0.5961 0.3140 0.6761
O ×2 at 0.0983 0.8104 0.8298
O ×2 at 0.2905 0.2077 0.0313
O ×2 at 0.7969 0.7140 0.4693
O ×2 at 0.1357 0.3802 0.2352
O ×2 at 0.6386 0.8818 0.2647
O ×2 at 0.2716 0.0724 0.2662
O ×2 at 0.7734 0.5738 0.2406
O ×2 at 0.4680 0.2076 0.2540
O ×2 at 0.9707 0.7085 0.2396
O ×2 at 0.8268 0.3443 0.4546
O ×2 at 0.3403 0.8418 0.0518
Volume 190.7 Å³ per formula unit, formation energy −10.13 eV per formula unit

---

### KCdSb
Space group P4/nmm (No. 129), 6 atoms in the conventional cell, origin choice 2
Cell: a = 4.759 Å, c = 8.178 Å
K ×2 at 0.2500 0.2500 0.3443
Cd ×2 at 0.2500 0.7500 0.0000
Sb ×2 at 0.2500 0.2500 0.7892
Volume 92.6 Å³ per formula unit, formation energy −1.44 eV per formula unit
Same arrangement of atoms: YMnSi, KMgAs, TbMnSi, SmMnSi